## Crystal structures (computed, ±5 kJ/mol per atom)

Li2Fe2B2O7
Space group P2_1/c (No. 14), 52 atoms in the conventional cell
Cell: a = 5.214 Å, b = 11.894 Å, c = 9.257 Å, β = 123.56 °
Li ×4 at 0.2778 0.3304 0.1425; neighbours 4 O at 1.91–2.26 Å
Li ×4 at 0.9983 0.7429 0.1781; neighbours 4 O at 1.97–2.12 Å
Fe ×4 at 0.4432 0.0941 0.1049; neighbours 6 O at 1.85–2.18 Å
Fe ×4 at 0.8127 0.4872 0.1948; neighbours 5 O at 1.85–2.59 Å
B ×4 at 0.2229 0.8831 0.0277; neighbours 4 O at 1.41–1.52 Å
B ×4 at 0.3814 0.6807 0.0420; neighbours 4 O at 1.45–1.50 Å
O ×4 at 0.4432 0.8025 0.0323; neighbours 2 B at 1.48–1.50 Å, 1 Fe at 2.08 Å
O ×4 at 0.0573 0.1652 0.0137; neighbours 1 B at 1.41 Å, 1 Fe at 1.90 Å, 2 Li at 1.97–2.26 Å
O ×4 at 0.8028 0.0301 0.1009; neighbours 1 B at 1.52 Å, 3 Fe at 1.91–2.18 Å
O ×4 at 0.6485 0.6185 0.0617; neighbours 1 B at 1.50 Å, 2 Fe at 1.88–2.59 Å, 2 Li at 2.12–2.21 Å
O ×4 at 0.8981 0.3551 0.1240; neighbours 1 B at 1.48 Å, 1 Fe at 1.85 Å, 2 Li at 1.91–2.08 Å
O ×4 at 0.3424 0.6682 0.1844; neighbours 1 B at 1.45 Å, 1 Fe at 1.85 Å, 1 Li at 1.97 Å
O ×4 at 0.3911 0.9471 0.1953; neighbours 1 B at 1.50 Å, 2 Fe at 1.89–2.02 Å, 1 Li at 2.07 Å
Volume 119.6 Å³ per formula unit, formation energy -2802 kJ/mol

Li7Mn5O12
Space group P1 (No. 1), 24 atoms in the conventional cell
Cell: a = 5.898 Å, b = 6.347 Å, c = 6.384 Å, α = 71.93 °, β = 66.64 °, γ = 77.07 °
Li ×1 at 0.7310 0.4971 0.5128; neighbours 5 O at 2.00–2.10 Å
Li ×1 at 0.0958 0.8274 0.1520; neighbours 6 O at 2.00–2.46 Å
Li ×1 at 0.3969 0.1734 0.8398; neighbours 6 O at 2.04–2.23 Å
Li ×1 at 0.2625 0.4989 0.4919; neighbours 6 O at 1.99–2.44 Å
Li ×1 at 0.5774 0.8244 0.1778; neighbours 6 O at 2.01–2.42 Å
Li ×1 at 0.9262 0.1764 0.8358; neighbours 6 O at 2.06–2.19 Å
Li ×1 at 0.0057 0.4961 0.9980; neighbours 6 O at 2.02–2.17 Å
Mn ×1 at 0.1676 0.1694 0.3269; neighbours 6 O at 1.86–2.23 Å
Mn ×1 at 0.5017 0.4995 0.9997; neighbours 6 O at 1.90–1.94 Å, 1 Mn at 2.79 Å
Mn ×1 at 0.8283 0.8324 0.6727; neighbours 6 O at 1.89–2.21 Å
Mn ×1 at 0.6771 0.1715 0.3247; neighbours 6 O at 1.91–2.26 Å, 1 Mn at 2.79 Å
Mn ×1 at 0.3211 0.8330 0.6728; neighbours 6 O at 1.88–2.01 Å
O ×1 at 0.1697 0.4860 0.2283; neighbours 2 Mn at 1.91 Å, 3 Li at 1.99–2.05 Å
O ×1 at 0.4438 0.8174 0.9164; neighbours 3 Mn at 1.91–2.19 Å, 3 Li at 2.01–2.14 Å
O ×1 at 0.7825 0.1554 0.5761; neighbours 3 Mn at 1.91–2.20 Å, 3 Li at 2.05–2.23 Å
O ×1 at 0.6222 0.4909 0.2385; neighbours 2 Mn at 1.90 Å, 4 Li at 2.01–2.17 Å
O ×1 at 0.9888 0.8344 0.8806; neighbours 2 Mn at 1.88–1.92 Å, 4 Li at 2.04–2.42 Å
O ×1 at 0.2826 0.1506 0.5811; neighbours 3 Mn at 1.90–2.26 Å, 3 Li at 2.07–2.10 Å
O ×1 at 0.3799 0.5181 0.7556; neighbours 2 Mn at 1.89–1.92 Å, 4 Li at 2.04–2.14 Å
O ×1 at 0.6736 0.8461 0.4453; neighbours 3 Mn at 1.97–2.01 Å, 3 Li at 2.05–2.46 Å
O ×1 at 0.0532 0.1590 0.0985; neighbours 2 Mn at 1.86–2.11 Å, 4 Li at 2.00–2.06 Å
O ×1 at 0.8346 0.5184 0.7683; neighbours 2 Mn at 1.89–1.94 Å, 4 Li at 2.00–2.44 Å
O ×1 at 0.2185 0.8408 0.4269; neighbours 3 Mn at 1.88–2.21 Å, 3 Li at 2.06–2.18 Å
O ×1 at 0.5594 0.1831 0.0795; neighbours 3 Mn at 1.90–2.23 Å, 3 Li at 2.11–2.16 Å
Volume 207.2 Å³ per formula unit, formation energy -5044 kJ/mol

Li9Mn20O40
Space group P1 (No. 1), 69 atoms in the conventional cell
Cell: a = 8.538 Å, b = 9.921 Å, c = 9.959 Å, α = 79.52 °, β = 64.69 °, γ = 64.81 °
Li: neighbours 4 O at 1.89–2.01 Å
Mn: neighbours 6 O at 1.85–2.19 Å, 0 to 2 Mn at 2.80–2.81 Å
O: neighbours 3 Mn at 1.85–2.19 Å, 0 to 1 Li at 1.89–2.01 Å
Volume 690.0 Å³ per formula unit, formation energy -13729 kJ/mol

Er5Bi3
Space group Pnma (No. 62), 32 atoms in the conventional cell
Cell: a = 11.742 Å, b = 9.334 Å, c = 8.108 Å
Er ×8 at 0.0645 0.5635 0.8127; neighbours 5 Bi at 3.03–3.52 Å, 10 Er at 3.27–4.51 Å
Er ×4 at 0.2279 0.7500 0.1760; neighbours 6 Bi at 3.07–3.36 Å, 12 Er at 3.50–4.67 Å
Er ×4 at 0.0049 0.7500 0.4822; neighbours 5 Bi at 3.08–3.17 Å, 10 Er at 3.27–4.68 Å
Er ×4 at 0.2914 0.7500 0.6636; neighbours 5 Bi at 3.04–3.31 Å, 12 Er at 3.40–4.67 Å
Bi ×4 at 0.4713 0.7500 0.3946; neighbours 8 Er at 3.03–3.36 Å
Bi ×8 at 0.3246 0.5069 0.9382; neighbours 9 Er at 3.14–3.52 Å
Volume 222.1 Å³ per formula unit, formation energy -634 kJ/mol